# Crystal structures (computed, ±0.03 eV/atom)

### Cd2CuP2O8
Space group P-1 (No. 2), 13 atoms in the conventional cell
Cell: a = 4.778 Å, b = 5.558 Å, c = 6.714 Å, α = 74.27 °, β = 86.24 °, γ = 69.95 °
Cd ×2 at 0.2928 0.2797 0.3112; neighbours 5 O at 2.23–2.28 Å
Cu ×1 at 0.0000 0.0000 0.0000; neighbours 4 O at 1.92–1.95 Å
P ×2 at 0.6273 0.6798 0.2128; neighbours 4 O at 1.52–1.55 Å
O ×2 at 0.6202 0.8652 0.3479; neighbours 1 P at 1.54 Å, 2 Cd at 2.23–2.26 Å
O ×2 at 0.7692 0.7751 0.0063; neighbours 1 P at 1.55 Å, 1 Cu at 1.92 Å, 1 Cd at 2.28 Å
O ×2 at 0.6910 0.3084 0.8359; neighbours 1 P at 1.55 Å, 1 Cu at 1.95 Å, 1 Cd at 2.26 Å
O ×2 at 0.7969 0.3915 0.3231; neighbours 1 P at 1.52 Å, 1 Cd at 2.24 Å
Volume 161.2 Å³ per formula unit, formation energy -2.056 eV/atom

---

### CdCuP2O7
Space group C2 (No. 5), 22 atoms in the conventional cell
Cell: a = 6.764 Å, b = 8.475 Å, c = 4.512 Å, β = 105.12 °
Cd ×2 at 0.0000 0.7042 0.0000; neighbours 4 O at 2.14–2.19 Å
Cu ×2 at 0.0000 0.3196 0.0000; neighbours 6 O at 1.99–2.26 Å
P ×4 at 0.2933 0.5042 0.5897; neighbours 4 O at 1.51–1.59 Å
O ×4 at 0.2654 0.3703 0.7950; neighbours 1 P at 1.51 Å, 1 Cd at 2.14 Å, 1 Cu at 2.26 Å
O ×2 at 0.0000 0.9628 0.5000; neighbours 2 P at 1.59 Å
O ×4 at 0.3087 0.6637 0.7460; neighbours 1 P at 1.52 Å, 1 Cu at 1.99 Å
O ×4 at 0.1279 0.5016 0.2869; neighbours 1 P at 1.52 Å, 1 Cu at 2.05 Å, 1 Cd at 2.19 Å
Volume 124.8 Å³ per formula unit, formation energy -2.075 eV/atom

---

# Crystal structures (±5 kJ/mol per atom)

### CuCdSb
Space group F-43m (No. 216), 12 atoms in the conventional cell
Cell: a = 6.458 Å
Cd ×4 at 0.2500 0.2500 0.2500; neighbours 4 Sb at 2.80 Å, 6 Cu at 3.23 Å
Cu ×4 at 0.7500 0.2500 0.2500; neighbours 4 Sb at 2.80 Å, 6 Cd at 3.23 Å
Sb ×4 at 0.5000 0.0000 0.0000; neighbours 4 Cd at 2.80 Å, 4 Cu at 2.80 Å
Volume 67.3 Å³ per formula unit, formation energy 27 kJ/mol

---

### ScCu2Cd
Space group Fm-3m (No. 225), 16 atoms in the conventional cell
Cell: a = 6.344 Å
Sc ×4 at 0.5000 0.5000 0.0000; neighbours 8 Cu at 2.75 Å, 6 Cd at 3.17 Å
Cd ×4 at 0.5000 0.0000 0.0000; neighbours 8 Cu at 2.75 Å, 6 Sc at 3.17 Å
Cu ×8 at 0.7500 0.2500 0.2500; neighbours 4 Cd at 2.75 Å, 4 Sc at 2.75 Å, 6 Cu at 3.17 Å
Volume 63.8 Å³ per formula unit, formation energy -85 kJ/mol

---

### CdCu3ScSe4
Space group P-43m (No. 215), 9 atoms in the conventional cell
Cell: a = 5.847 Å
Sc ×1 at 0.0000 0.0000 0.0000; neighbours 4 Se at 2.48 Å
Cd ×1 at 0.5000 0.5000 0.5000; neighbours 4 Se at 2.58 Å
Cu ×3 at 0.0000 0.5000 0.0000; neighbours 4 Se at 2.52 Å
Se ×4 at 0.2450 0.2450 0.2450; neighbours 1 Sc at 2.48 Å, 3 Cu at 2.52 Å, 1 Cd at 2.58 Å
Volume 199.9 Å³ per formula unit, formation energy -639 kJ/mol

---

### CdCu2Se2
Space group P-3m1 (No. 164), 5 atoms in the conventional cell
Cell: a = 3.987 Å, c = 6.740 Å
Cd ×1 at 0.0000 0.0000 0.0000; neighbours 6 Se at 2.81 Å
Cu ×2 at 0.6667 0.3333 0.5993; neighbours 4 Se at 2.43–2.55 Å
Se ×2 at 0.6667 0.3333 0.2387; neighbours 4 Cu at 2.43–2.55 Å, 3 Cd at 2.81 Å
Volume 92.8 Å³ per formula unit, formation energy -185 kJ/mol